## Median bond lengths in relaxed crystals (calculated, from a machine-learned potential)

| bond | neighbours | average length, median (Å) | average length, middle 80% (Å) | crystals | example |
| --- | --- | --- | --- | --- | --- |
| Yb–Br | 6 | 2.90 | 2.75–3.13 | 8 | YbBr2 |

* * *

## Mixtures of solids and their lowest-energy products at 0 K

2 YbBr3 + Mn -> MnBr2 + 2 YbBr2
Formation energies (eV): YbBr3 -7.786; Mn 0.000; MnBr2 -3.971; YbBr2 -6.711.
ΔE = 1×(-3.971) + 2×(-6.711) − 2×(-7.786) − 1×(0.000) ≈ -1.82 ± 0.18 eV

RbCl + Dy: no products of lower energy found

YN + Pr: no products of lower energy found

4 La2Te3 + 6 Zr -> La3Te4 + 5 LaTe + 3 Zr2Te
Formation energies (eV): La2Te3 -9.143; Zr 0.000; La3Te4 -12.709; LaTe -3.556; Zr2Te -2.377.
ΔE = 1×(-12.709) + 5×(-3.556) + 3×(-2.377) − 4×(-9.143) − 6×(0.000) ≈ -1.05 ± 1 eV

Dy2Se3 + Li2Se -> 2 LiDySe2
Formation energies (eV): Dy2Se3 -10.854; Li2Se -4.360; LiDySe2 -7.816.
ΔE = 2×(-7.816) − 1×(-10.854) − 1×(-4.360) ≈ -0.42 ± 0.2 eV

3 TiBr4 + 4 Tm -> Ti + 2 TiBr2 + 4 TmBr2
Formation energies (eV): TiBr4 -6.280; Tm 0.000; Ti 0.000; TiBr2 -3.971; TmBr2 -6.215.
ΔE = 1×(0.000) + 2×(-3.971) + 4×(-6.215) − 3×(-6.280) − 4×(0.000) ≈ -13.96 ± 0.4 eV

* * *

2 YbBr3 + Be ⟶ BeBr2 + 2 YbBr2
Formation energies (kcal/mol): YbBr3 -180; Be 0; BeBr2 -85; YbBr2 -155.
ΔE = 1×(-85) + 2×(-155) − 2×(-180) − 1×(0) = -35 ± 4 kcal/mol

16 GeF2 + 8 Ti ⟶ 13 Ge + Ge3F8 + 8 TiF3
Formation energies (kcal/mol): GeF2 -149.72; Ti 0.00; Ge 0.00; Ge3F8 -605.38; TiF3 -331.29.
ΔE = 13×(0.00) + 1×(-605.38) + 8×(-331.29) − 16×(-149.72) − 8×(0.00) ≈ -860 ± 18 kcal/mol

HfS2 + Sc2S3: no products of lower energy found

2 NbF5 + 5 Ba ⟶ 2 Nb + 5 BaF2
Formation energies (kcal/mol): NbF5 -437; Ba 0; Nb 0; BaF2 -290.
ΔE = 2×(0) + 5×(-290) − 2×(-437) − 5×(0) = -576 ± 8 kcal/mol

NdBr3 + WBr4: no products of lower energy found

ThBr4 + TmBr3: no products of lower energy found

MoCl6 + RbCl: no products of lower energy found

PbF4 + 2 Co ⟶ Pb + 2 CoF2
Formation energies (kcal/mol): PbF4 -216; Co 0; Pb 0; CoF2 -161.
ΔE = 1×(0) + 2×(-161) − 1×(-216) − 2×(0) = -106 ± 3 kcal/mol

* * *

YbBr3 + TiBr4: no products of lower energy found
2 Bi2Se3 + 3 P2Se5 ⟶ 3 Se + 2 Bi2P3Se9   -1.39 ± 1.2 eV
3 HgTe + 2 Y ⟶ 3 Hg + Y2Te3   -7.19 ± 0.3 eV
NiS + Tm2S3: no products of lower energy found
3 Na2O + 2 Ac ⟶ 6 Na + Ac2O3   -5.43 ± 0.2 eV
3 FeBr3 + Ru ⟶ 3 FeBr2 + RuBr3   -0.84 ± 0.3 eV
SiCl4 + AcCl3: no products of lower energy found
Dy2S3 + Er ⟶ 2 DyS + ErS   -1.69 ± 0.2 eV

* * *

2 YbBr3 + Ti → TiBr2 + 2 YbBr2
Formation energies (kJ/mol): YbBr3 -751.25; Ti 0.00; TiBr2 -383.15; YbBr2 -647.52.
ΔE = 1×(-383.15) + 2×(-647.52) − 2×(-751.25) − 1×(0.00) ≈ -176 ± 17 kJ/mol

Cs2Te + Dy: no products of lower energy found

BaBr2 + Tb: no products of lower energy found

ScN + CrN: no products of lower energy found

* * *

YbBr3 + KBr: no products of lower energy found

2 BiF3 + 3 Ba ⟶ 2 Bi + 3 BaF2
Formation energies (kJ/mol): BiF3 -914.3; Ba 0.0; Bi 0.0; BaF2 -1213.9.
ΔE = 2×(0.0) + 3×(-1213.9) − 2×(-914.3) − 3×(0.0) ≈ -1813 ± 20 kJ/mol

* * *

YbBr3 + EuBr3: no products of lower energy found

WCl6 + 2 Bi ⟶ W + 2 BiCl3
Formation energies (kcal/mol): WCl6 −147; Bi 0; W 0; BiCl3 −93.
ΔE = 1×(0) + 2×(−93) − 1×(−147) − 2×(0) = −39 ± 4 kcal/mol

Gd2Te3 + U: no products of lower energy found

Ta2O5 + Ir: no products of lower energy found

SbI3 + GeI2: no products of lower energy found

2 Rh2O3 + 3 EuO ⟶ Rh + 3 EuRhO3
Formation energies (kcal/mol): Rh2O3 −99; EuO −142; Rh 0; EuRhO3 −256.
ΔE = 1×(0) + 3×(−256) − 2×(−99) − 3×(−142) = −144 ± 7 kcal/mol

ZrBr4 + AcBr3: no products of lower energy found

Eu2O3 + Sn: no products of lower energy found

* * *

3 YbBr3 + La ⟶ LaBr3 + 3 YbBr2   -137 ± 6 kcal/mol
AlCl3 + Cd: no products of lower energy found

* * *

2 YbBr3 + Tm ⟶ TmBr2 + 2 YbBr2   -392 ± 17 kJ/mol
CoF2 + CsF ⟶ CsCoF3   -43 ± 4 kJ/mol

* * *

## Isostructural ZYbCd2, Z = La, Ce, Pr and Pm, Fm-3m (No. 225) (±1.2 kcal/mol per atom)

| compound | a (Å) | volume per formula unit (Å³) | Z–Cd distance (Å) | formation energy from the elements (kcal/mol) |
| --- | --- | --- | --- | --- |
| LaYbCd2 | 7.688 | 113.6 | 3.33 | −33 |
| CeYbCd2 | 7.631 | 111.1 | 3.30 | −31 |
| PrYbCd2 | 7.594 | 109.5 | 3.29 | −33 |
| PmYbCd2 | 7.544 | 107.3 | 3.27 | −33 |